## Relaxed crystal structures (calculated, from a machine-learned potential, ±0.03 eV/atom)

### Tl5Te3
Space group I4/mcm (No. 140), 32 atoms in the conventional cell
Cell: a = 8.875 Å, c = 12.404 Å
Tl ×16 at 0.8521 0.6479 0.3403; neighbours 3 Te at 3.14–3.36 Å, 3 Tl at 3.40–3.45 Å
Tl ×4 at 0.5000 0.5000 0.5000; neighbours 6 Te at 3.10–3.35 Å
Te ×8 at 0.1575 0.3425 0.0000; neighbours 8 Tl at 3.14–3.36 Å
Te ×4 at 0.0000 0.0000 0.7500; neighbours 2 Tl at 3.10 Å
Volume 244.3 Å³ per formula unit, formation energy -0.261 eV/atom

---

### Tl2Te3
Space group C2/c (No. 15), 20 atoms in the conventional cell
Cell: a = 13.212 Å, b = 6.476 Å, c = 7.828 Å, β = 107.12 °
Tl ×8 at 0.8925 0.3464 0.5497; neighbours 4 Te at 3.37–3.53 Å, 1 Tl at 3.56 Å
Te ×8 at 0.6841 0.3577 0.0828; neighbours 2 Te at 2.83–3.00 Å, 3 Tl at 3.39–3.53 Å
Te ×4 at 0.0000 0.1351 0.2500; neighbours 2 Te at 3.00 Å, 2 Tl at 3.37 Å
Volume 160.0 Å³ per formula unit, formation energy -0.168 eV/atom

---

### Tl5Te3
Space group I-4 (No. 82), 32 atoms in the conventional cell
Cell: a = 8.876 Å, c = 12.649 Å
Tl ×8 at 0.8738 0.8182 0.4000; neighbours 3 Te at 3.23–3.37 Å, 2 Tl at 3.30–3.60 Å
Tl ×8 at 0.6225 0.6811 0.6015; neighbours 3 Te at 3.22–3.36 Å, 2 Tl at 3.30–3.60 Å
Tl ×4 at 0.0000 0.5000 0.5019; neighbours 2 Te at 3.14–3.19 Å, 4 Tl at 3.30 Å
Te ×8 at 0.8852 0.8176 0.7485; neighbours 1 Te at 3.00 Å, 6 Tl at 3.22–3.37 Å
Te ×2 at 0.5000 0.0000 0.7500; neighbours 2 Tl at 3.19 Å
Te ×2 at 0.5000 0.0000 0.2500; neighbours 4 Te at 3.00 Å, 2 Tl at 3.14 Å
Volume 249.1 Å³ per formula unit, formation energy -0.091 eV/atom

---

### Tl2Te3
Space group Cc (No. 9), 20 atoms in the conventional cell
Cell: a = 11.815 Å, b = 6.656 Å, c = 10.194 Å, β = 123.07 °
Tl ×4 at 0.1625 0.9145 0.3043; neighbours 5 Te at 3.43–3.53 Å, 1 Tl at 3.54 Å
Tl ×4 at 0.2348 0.5128 0.0438; neighbours 4 Te at 3.27–3.45 Å, 1 Tl at 3.54 Å
Te ×4 at 0.9687 0.2635 0.0207; neighbours 2 Te at 2.82–2.98 Å, 3 Tl at 3.35–3.45 Å
Te ×4 at 0.4059 0.9412 0.7375; neighbours 2 Te at 2.82–3.07 Å, 2 Tl at 3.43 Å
Te ×4 at 0.9532 0.1535 0.4046; neighbours 2 Te at 2.98–3.07 Å, 4 Tl at 3.27–3.53 Å
Volume 168.0 Å³ per formula unit, formation energy -0.120 eV/atom

## Relaxed crystal structures (±0.7 kcal/mol per atom)

YTlTe2
Space group R-3m (No. 166), 12 atoms in the conventional cell
Cell: a = 4.383 Å, c = 24.095 Å
Y ×3 at 0.0000 0.0000 0.5000; neighbours 6 Te at 3.07 Å, 6 Y at 4.38 Å
Tl ×3 at 0.3333 0.6667 0.6667; neighbours 6 Te at 3.41 Å
Te ×6 at 0.3333 0.6667 0.4279; neighbours 3 Y at 3.07 Å, 3 Tl at 3.41 Å
Volume 133.7 Å³ per formula unit, formation energy -111 kcal/mol

Tm2Te5
Space group Cmcm (No. 63), 28 atoms in the conventional cell
Cell: a = 4.305 Å, b = 42.517 Å, c = 4.307 Å
Tm ×4 at 0.5000 0.5989 0.2500; neighbours 9 Te at 3.15–3.23 Å, 4 Tm at 4.31 Å
Tm ×4 at 0.5000 0.8071 0.2500; neighbours 9 Te at 3.07–3.25 Å, 4 Tm at 4.31 Å
Te ×4 at 0.0000 0.9576 0.2500; neighbours 4 Te at 3.04 Å, 2 Tm at 3.23 Å
Te ×4 at 0.0000 0.5424 0.2500; neighbours 4 Te at 3.04 Å, 2 Tm at 3.23 Å
Te ×4 at 0.0000 0.7500 0.2500; neighbours 4 Te at 3.04 Å, 4 Tm at 3.25 Å
Te ×4 at 0.5000 0.6731 0.2500; neighbours 5 Tm at 3.15 Å
Te ×4 at 0.5000 0.8794 0.2500; neighbours 5 Tm at 3.07–3.18 Å
Volume 197.1 Å³ per formula unit, formation energy -186 kcal/mol

Tm2Te3
Space group C2/m (No. 12), 10 atoms in the conventional cell
Cell: a = 7.462 Å, b = 4.307 Å, c = 10.400 Å, β = 90.16 °
Tm ×4 at 0.3347 0.0000 0.1888; neighbours 6 Te at 2.92–3.17 Å, 9 Tm at 4.31–4.65 Å
Te ×4 at 0.3325 0.0000 0.6628; neighbours 3 Tm at 2.92 Å
Te ×2 at 0.5000 0.5000 0.0000; neighbours 6 Tm at 3.17 Å
Volume 167.1 Å³ per formula unit, formation energy -178 kcal/mol

TmTe
Space group Fm-3m (No. 225), 8 atoms in the conventional cell
Cell: a = 6.280 Å
Tm ×4 at 0.0000 0.0000 0.0000; neighbours 6 Te at 3.14 Å, 12 Tm at 4.44 Å
Te ×4 at 0.0000 0.5000 0.0000; neighbours 6 Tm at 3.14 Å
Volume 61.9 Å³ per formula unit, formation energy -73 kcal/mol
Same arrangement of atoms: VC, NdAs, ThAs, NdTe